# Relaxed crystal structures (computed, from a machine-learned potential, ±3 kJ/mol per atom)

Li7Co3Mn2O12
Space group Cm (No. 8), 48 atoms in the conventional cell
Cell: a = 12.443 Å, b = 2.884 Å, c = 11.979 Å, β = 104.84 °
Li ×2 at 0.8326 0.5000 0.5577; neighbours 4 O at 1.95–2.08 Å
Li ×2 at 0.6677 0.0000 0.4283; neighbours 6 O at 1.95–2.44 Å
Li ×2 at 0.5114 0.5000 0.2661; neighbours 6 O at 1.92–2.36 Å
Li ×2 at 0.8331 0.5000 0.1026; neighbours 6 O at 1.91–2.34 Å
Li ×2 at 0.6659 0.0000 0.9132; neighbours 6 O at 2.03–2.18 Å
Li ×2 at 0.9931 0.0000 0.7340; neighbours 6 O at 1.90–2.39 Å
Li ×2 at 0.9983 0.0000 0.4968; neighbours 6 O at 2.04–2.17 Å
Mn ×2 at 0.5021 0.5000 0.0037; neighbours 6 O at 1.85–1.95 Å
Mn ×2 at 0.8294 0.5000 0.8363; neighbours 6 O at 1.80–2.00 Å
Co ×2 at 0.6492 0.0000 0.6529; neighbours 6 O at 1.77–2.26 Å
Co ×2 at 0.8503 0.5000 0.3406; neighbours 6 O at 1.78–2.21 Å
Co ×2 at 0.6669 0.0000 0.1628; neighbours 6 O at 1.86–1.99 Å
O ×2 at 0.9980 0.5000 0.3679; neighbours 1 Co at 1.78 Å, 5 Li at 1.92–2.11 Å
O ×2 at 0.8212 0.0000 0.2032; neighbours 3 Co at 1.86–2.15 Å, 3 Li at 1.91–2.29 Å
O ×2 at 0.6562 0.5000 0.0462; neighbours 1 Mn at 1.85 Å, 2 Co at 1.99 Å, 3 Li at 2.13–2.18 Å
O ×2 at 0.9953 0.5000 0.8937; neighbours 3 Mn at 1.94–2.00 Å, 3 Li at 2.08–2.39 Å
O ×2 at 0.8339 0.0000 0.7371; neighbours 2 Mn at 1.88 Å, 1 Li at 1.99 Å, 1 Co at 2.26 Å
O ×2 at 0.6724 0.5000 0.5538; neighbours 2 Co at 1.94 Å, 4 Li at 1.98–2.10 Å
O ×2 at 0.6800 0.5000 0.7989; neighbours 1 Mn at 1.80 Å, 3 Li at 2.03–2.26 Å, 2 Co at 2.22 Å
O ×2 at 0.5032 0.0000 0.6336; neighbours 1 Co at 1.77 Å, 5 Li at 1.90–2.17 Å
O ×2 at 0.8284 0.0000 0.4475; neighbours 4 Li at 1.95–2.04 Å, 2 Co at 1.99 Å
O ×2 at 0.6684 0.5000 0.2643; neighbours 3 Co at 1.88–2.21 Å, 3 Li at 1.96–2.44 Å
O ×2 at 0.5021 0.0000 0.1081; neighbours 2 Mn at 1.91 Å, 1 Co at 1.99 Å, 3 Li at 2.09–2.36 Å
O ×2 at 0.8407 0.0000 0.9507; neighbours 3 Mn at 1.95–1.97 Å, 3 Li at 2.11–2.34 Å
Volume 207.8 Å³ per formula unit, formation energy −4266 kJ/mol

Li2CoMn3O8
Space group P6_3mc (No. 186), 28 atoms in the conventional cell
Cell: a = 5.681 Å, c = 9.494 Å
Li ×2 at 0.6667 0.3333 0.3905; neighbours 4 O at 1.89–2.06 Å
Li ×2 at 0.0000 0.0000 0.4977; neighbours 4 O at 1.75–1.87 Å
Mn ×6 at 0.8312 0.6624 0.7150; neighbours 6 O at 1.89–1.91 Å, 2 Mn at 2.80 Å
Co ×2 at 0.6667 0.3333 0.9939; neighbours 6 O at 2.03–2.15 Å
O ×6 at 0.8420 0.6839 0.1063; neighbours 1 Li at 1.87 Å, 2 Mn at 1.91 Å, 1 Co at 2.03 Å
O ×6 at 0.5165 0.4835 0.8291; neighbours 2 Mn at 1.89 Å, 1 Li at 1.89 Å, 1 Co at 2.15 Å
O ×2 at 0.6667 0.3333 0.6078; neighbours 3 Mn at 1.91 Å, 1 Li at 2.06 Å
O ×2 at 0.0000 0.0000 0.8128; neighbours 1 Li at 1.75 Å, 3 Mn at 1.90 Å
Volume 132.7 Å³ per formula unit, formation energy −2612 kJ/mol

Li2CoMnO4
Space group P-1 (No. 2), 8 atoms in the conventional cell
Cell: a = 2.896 Å, b = 4.920 Å, c = 4.969 Å, α = 100.00 °, β = 102.83 °, γ = 93.07 °
Li ×2 at 0.2766 0.7491 0.5156; neighbours 6 O at 2.01–2.43 Å
Mn ×1 at 0.5000 0.5000 0.0000; neighbours 6 O at 1.90–2.18 Å
Co ×1 at 0.0000 0.0000 0.0000; neighbours 6 O at 1.93–1.95 Å
O ×2 at 0.5739 0.8770 0.2122; neighbours 2 Co at 1.93–1.95 Å, 1 Mn at 1.94 Å, 3 Li at 2.05–2.43 Å
O ×2 at 0.1461 0.3626 0.2363; neighbours 2 Mn at 1.90–2.18 Å, 1 Co at 1.93 Å, 3 Li at 2.01–2.11 Å
Volume 67.7 Å³ per formula unit, formation energy −1509 kJ/mol

Li7Co3Mn2O12
Space group P2/m (No. 10), 24 atoms in the conventional cell
Cell: a = 4.863 Å, b = 8.424 Å, c = 4.945 Å, β = 108.83 °
Li ×1 at 0.0000 0.0000 0.5000; neighbours 6 O at 1.97–2.11 Å
Li ×2 at 0.5000 0.8398 0.5000; neighbours 6 O at 2.07–2.13 Å
Li ×2 at 0.0000 0.6674 0.5000; neighbours 6 O at 1.99–2.10 Å
Li ×1 at 0.5000 0.5000 0.5000; neighbours 6 O at 2.09 Å
Li ×1 at 0.5000 0.0000 0.0000; neighbours 6 O at 2.02 Å
Mn ×2 at 0.0000 0.1657 0.0000; neighbours 6 O at 1.89–1.93 Å, 1 Mn at 2.79 Å
Co ×2 at 0.5000 0.6671 0.0000; neighbours 6 O at 1.90–1.92 Å
Co ×1 at 0.0000 0.5000 0.0000; neighbours 6 O at 1.91 Å
O ×4 at 0.2464 0.1766 0.7742; neighbours 1 Mn at 1.89 Å, 1 Co at 1.90 Å, 4 Li at 1.99–2.11 Å
O ×2 at 0.7794 0.0000 0.7708; neighbours 2 Mn at 1.90 Å, 4 Li at 1.97–2.07 Å
O ×4 at 0.7595 0.6664 0.7806; neighbours 2 Co at 1.91 Å, 1 Mn at 1.93 Å, 3 Li at 2.08–2.13 Å
O ×2 at 0.2602 0.5000 0.7826; neighbours 3 Co at 1.91 Å, 3 Li at 2.09 Å
Volume 191.7 Å³ per formula unit, formation energy −4568 kJ/mol

Li9Co5Mn2O16
Space group P1 (No. 1), 32 atoms in the conventional cell
Cell: a = 4.855 Å, b = 4.954 Å, c = 10.952 Å, α = 80.70 °, β = 85.57 °, γ = 80.21 °
Li ×1 at 0.7449 0.5644 0.9326; neighbours 6 O at 1.95–2.14 Å
Li ×1 at 0.7333 0.8137 0.6751; neighbours 6 O at 1.96–2.27 Å
Li ×1 at 0.2659 0.6795 0.7991; neighbours 6 O at 1.95–2.22 Å
Li ×1 at 0.2679 0.9432 0.5583; neighbours 6 O at 2.00–2.22 Å
Li ×1 at 0.7380 0.0662 0.4460; neighbours 6 O at 1.96–2.19 Å
Li ×1 at 0.7428 0.3106 0.1989; neighbours 6 O at 2.01–2.17 Å
Li ×1 at 0.2569 0.4358 0.0673; neighbours 6 O at 2.03–2.13 Å
Li ×1 at 0.2494 0.1865 0.3223; neighbours 6 O at 1.92–2.19 Å
Li ×1 at 0.4999 0.3795 0.6193; neighbours 6 O at 1.97–2.08 Å
Mn ×1 at 0.0001 0.9991 0.0009; neighbours 6 O at 1.89–1.91 Å
Mn ×1 at 0.0000 0.2534 0.7426; neighbours 6 O at 1.82–2.02 Å
Co ×1 at 0.0001 0.5011 0.5004; neighbours 6 O at 1.91–1.93 Å
Co ×1 at 0.0001 0.7502 0.2514; neighbours 6 O at 1.89–1.95 Å
Co ×1 at 0.4996 0.6256 0.3767; neighbours 6 O at 1.89–1.95 Å
Co ×1 at 0.5003 0.8747 0.1264; neighbours 6 O at 1.88–1.93 Å
Co ×1 at 0.4999 0.1238 0.8744; neighbours 6 O at 1.88–1.96 Å
O ×1 at 0.8713 0.6834 0.0962; neighbours 1 Mn at 1.91 Å, 2 Co at 1.92–1.95 Å, 3 Li at 2.09–2.16 Å
O ×1 at 0.8704 0.9279 0.8515; neighbours 2 Mn at 1.90–2.01 Å, 1 Co at 1.91 Å, 3 Li at 2.04–2.27 Å
O ×1 at 0.3656 0.8049 0.9747; neighbours 1 Mn at 1.89 Å, 2 Co at 1.93–1.95 Å, 3 Li at 2.07–2.22 Å
O ×1 at 0.3623 0.0418 0.7307; neighbours 1 Co at 1.88 Å, 1 Mn at 1.89 Å, 4 Li at 1.95–2.13 Å
O ×1 at 0.8966 0.1700 0.5987; neighbours 1 Mn at 1.82 Å, 1 Co at 1.93 Å, 4 Li at 2.01–2.08 Å
O ×1 at 0.8724 0.4379 0.3470; neighbours 3 Co at 1.89–1.92 Å, 3 Li at 2.01–2.16 Å
O ×1 at 0.3709 0.5620 0.2205; neighbours 3 Co at 1.89–1.95 Å, 3 Li at 2.03–2.16 Å
O ×1 at 0.3662 0.3095 0.4643; neighbours 2 Co at 1.89–1.91 Å, 4 Li at 1.92–2.05 Å
O ×1 at 0.6379 0.4361 0.7867; neighbours 1 Co at 1.88 Å, 1 Mn at 1.90 Å, 4 Li at 1.95–2.16 Å
O ×1 at 0.6334 0.7093 0.5210; neighbours 2 Co at 1.89–1.92 Å, 4 Li at 1.96–2.00 Å
O ×1 at 0.1035 0.5712 0.6572; neighbours 1 Mn at 1.82 Å, 1 Co at 1.92 Å, 4 Li at 1.98–2.22 Å
O ×1 at 0.1278 0.8158 0.4005; neighbours 3 Co at 1.89–1.92 Å, 3 Li at 2.06–2.15 Å
O ×1 at 0.6306 0.9438 0.2743; neighbours 3 Co at 1.88–1.95 Å, 3 Li at 2.02–2.19 Å
O ×1 at 0.6337 0.1926 0.0288; neighbours 1 Mn at 1.90 Å, 2 Co at 1.93–1.96 Å, 3 Li at 2.07–2.17 Å
O ×1 at 0.1293 0.3154 0.9054; neighbours 2 Mn at 1.91–2.02 Å, 1 Co at 1.92 Å, 3 Li at 2.08–2.16 Å
O ×1 at 0.1291 0.0709 0.1512; neighbours 1 Mn at 1.91 Å, 2 Co at 1.92–1.95 Å, 3 Li at 2.06–2.19 Å
Volume 255.8 Å³ per formula unit, formation energy −5875 kJ/mol

Li4Co2MnO7
Space group P1 (No. 1), 28 atoms in the conventional cell
Cell: a = 4.860 Å, b = 5.694 Å, c = 8.489 Å, α = 91.21 °, β = 95.46 °, γ = 106.60 °
Li ×1 at 0.5705 0.6363 0.1441; neighbours 6 O at 2.07–2.14 Å
Li ×1 at 0.1493 0.7912 0.2762; neighbours 6 O at 1.96–2.20 Å
Li ×1 at 0.9899 0.4939 0.0123; neighbours 6 O at 1.97–2.24 Å
Li ×1 at 0.4420 0.3512 0.8705; neighbours 6 O at 2.01–2.21 Å
Li ×1 at 0.7072 0.9405 0.4116; neighbours 6 O at 1.98–2.23 Å
Li ×1 at 0.2864 0.0721 0.5655; neighbours 6 O at 1.95–2.13 Å
Li ×1 at 0.8539 0.2109 0.7173; neighbours 6 O at 1.96–2.11 Å
Li ×1 at 0.5727 0.1458 0.1462; neighbours 6 O at 1.99–2.05 Å
Mn ×1 at 0.0017 0.0036 0.0048; neighbours 6 O at 1.85–1.96 Å
Mn ×1 at 0.2860 0.5719 0.5706; neighbours 6 O at 1.90 Å
Co ×1 at 0.1428 0.2850 0.2839; neighbours 6 O at 1.91–1.95 Å
Co ×1 at 0.7143 0.4279 0.4264; neighbours 6 O at 1.87–1.97 Å
Co ×1 at 0.8572 0.7144 0.7152; neighbours 6 O at 1.91 Å
Co ×1 at 0.4279 0.8571 0.8586; neighbours 6 O at 1.88–1.95 Å
O ×1 at 0.8812 0.9777 0.2059; neighbours 1 Mn at 1.85 Å, 1 Co at 1.91 Å, 4 Li at 1.96–2.11 Å
O ×1 at 0.4311 0.1326 0.3595; neighbours 2 Co at 1.88–1.92 Å, 4 Li at 1.95–2.10 Å
O ×1 at 0.2731 0.8287 0.0547; neighbours 1 Co at 1.88 Å, 1 Mn at 1.89 Å, 4 Li at 2.01–2.14 Å
O ×1 at 0.7158 0.6984 0.9191; neighbours 2 Co at 1.91 Å, 1 Mn at 1.96 Å, 3 Li at 2.05–2.12 Å
O ×1 at 0.0071 0.2735 0.4931; neighbours 1 Mn at 1.90 Å, 2 Co at 1.92–1.95 Å, 3 Li at 2.07–2.11 Å
O ×1 at 0.5733 0.4164 0.6364; neighbours 1 Mn at 1.90 Å, 2 Co at 1.92–1.97 Å, 3 Li at 2.09–2.15 Å
O ×1 at 0.1462 0.5552 0.7730; neighbours 1 Mn at 1.90 Å, 2 Co at 1.91–1.94 Å, 3 Li at 2.08–2.24 Å
O ×1 at 0.2591 0.3040 0.0748; neighbours 1 Mn at 1.85 Å, 1 Co at 1.91 Å, 4 Li at 1.97–2.09 Å
O ×1 at 0.8655 0.4572 0.2308; neighbours 2 Co at 1.87–1.91 Å, 4 Li at 2.00–2.07 Å
O ×1 at 0.7153 0.1527 0.9259; neighbours 1 Co at 1.89 Å, 1 Mn at 1.90 Å, 4 Li at 1.96–2.09 Å
O ×1 at 0.1384 0.0128 0.7939; neighbours 2 Co at 1.91 Å, 1 Mn at 1.96 Å, 3 Li at 2.09–2.13 Å
O ×1 at 0.4257 0.5889 0.3674; neighbours 1 Mn at 1.91 Å, 2 Co at 1.92–1.95 Å, 3 Li at 2.08–2.11 Å
O ×1 at 0.0001 0.7313 0.5124; neighbours 1 Mn at 1.90 Å, 2 Co at 1.91–1.96 Å, 3 Li at 2.05–2.23 Å
O ×1 at 0.5662 0.8688 0.6500; neighbours 1 Mn at 1.91 Å, 2 Co at 1.91–1.95 Å, 3 Li at 2.08–2.21 Å
Volume 111.9 Å³ per formula unit, formation energy −2604 kJ/mol

* * *

# Relaxed crystal structure (±0.7 kcal/mol per atom)

Li5CoMn2O8
Space group C2/m (No. 12), 32 atoms in the conventional cell
Cell: a = 12.292 Å, b = 2.822 Å, c = 9.567 Å, β = 128.68 °
Li ×2 at 0.0000 0.5000 0.0000; neighbours 6 O at 2.04 Å
Li ×4 at 0.3844 0.5000 0.1255; neighbours 6 O at 2.03–2.15 Å
Li ×4 at 0.3801 0.0000 0.6354; neighbours 6 O at 1.95–2.18 Å
Mn ×4 at 0.7565 0.0000 0.7556; neighbours 6 O at 1.78–2.00 Å
Co ×2 at 0.5000 0.5000 0.5000; neighbours 6 O at 1.91 Å
O ×4 at 0.3016 0.0000 0.9161; neighbours 2 Mn at 1.89 Å, 4 Li at 2.04–2.12 Å
O ×4 at 0.3143 0.5000 0.4213; neighbours 1 Co at 1.91 Å, 2 Mn at 1.94 Å, 3 Li at 2.09–2.18 Å
O ×4 at 0.0780 0.0000 0.1962; neighbours 1 Mn at 1.78 Å, 5 Li at 1.95–2.05 Å
O ×4 at 0.5609 0.0000 0.6699; neighbours 2 Co at 1.92 Å, 1 Mn at 2.00 Å, 3 Li at 2.03–2.15 Å
Volume 129.5 Å³ per formula unit, formation energy −761 kcal/mol